# Relaxed crystal structure (calculated, ±1.2 kcal/mol per atom)

Mg7GeN6
Space group Ibam (No. 72), 56 atoms in the conventional cell
Cell: a = 5.470 Å, b = 10.351 Å, c = 11.557 Å
Mg ×8 at 0.2162 0.4581 0.5000
Mg ×16 at 0.9095 0.7684 0.6174
Mg ×4 at 0.5000 0.0000 0.7500
Ge ×4 at 0.0000 0.0000 0.7500
N ×16 at 0.7946 0.8910 0.8313
N ×8 at 0.6419 0.8455 0.5000
Volume 163.6 Å³ per formula unit, formation energy -241 kcal/mol